# Lowest-energy products of mixtures of solids, 0 K (calculated, machine-learned potential)

DyN + Zr3N4: no products of lower energy found
4 TlF3 + 3 Pu ⟶ Tl + 3 PuF3 + 3 TlF   -669 ± 9 kcal/mol
Tl2O3 + Sb2O5: no products of lower energy found

---

3 IrF4 + 4 Fe -> 3 Ir + 4 FeF3   -1977 ± 40 kJ/mol
ReS2 + Os: no products of lower energy found
2 CeS2 + 3 Lu2S3 -> S + 2 CeLu3S6   -31 ± 70 kJ/mol

---

WCl4 + 2 Ba = W + 2 BaCl2   -302 ± 3 kcal/mol
WBr6 + InBr3: no products of lower energy found

---

CeSe2 + 2 Na -> CeSe + Na2Se
Formation energies (kcal/mol): CeSe2 -136; Na 0; CeSe -100; Na2Se -88.
ΔE = 1×(-100) + 1×(-88) − 1×(-136) − 2×(0) = -52 ± 4 kcal/mol

CsCl + Ba: no products of lower energy found

2 RbI + LaI3 -> Rb2LaI5
Formation energies (kcal/mol): RbI -79.7; LaI3 -160.9; Rb2LaI5 -326.3.
ΔE = 1×(-326.3) − 2×(-79.7) − 1×(-160.9) ≈ -6 ± 1.3 kcal/mol

2 Ag2Se + Ti -> 4 Ag + TiSe2
Formation energies (kcal/mol): Ag2Se -10; Ti 0; Ag 0; TiSe2 -85.
ΔE = 4×(0) + 1×(-85) − 2×(-10) − 1×(0) = -65 ± 6 kcal/mol

3 GeF2 + 2 Sc -> 3 Ge + 2 ScF3
Formation energies (kcal/mol): GeF2 -149.7; Sc 0.0; Ge 0.0; ScF3 -395.0.
ΔE = 3×(0.0) + 2×(-395.0) − 3×(-149.7) − 2×(0.0) ≈ -341 ± 5 kcal/mol

ZnF2 + 2 RbF -> Rb2ZnF4
Formation energies (kcal/mol): ZnF2 -185; RbF -133; Rb2ZnF4 -467.
ΔE = 1×(-467) − 1×(-185) − 2×(-133) = -16 ± 1.2 kcal/mol

2 MnO + Na2O -> Na2Mn2O3
Formation energies (kcal/mol): MnO -94; Na2O -99; Na2Mn2O3 -293.
ΔE = 1×(-293) − 2×(-94) − 1×(-99) = -6 ± 3 kcal/mol

EuTe + Cs2Te: no products of lower energy found

---

4 TlF3 + 3 Sn ⟶ Tl2SnF6 + 2 TlSnF3   -12.17 ± 0.4 eV
ZrBr4 + BeBr2: no products of lower energy found
AsBr3 + Au: no products of lower energy found
ThO2 + Np2O5: no products of lower energy found
Sm2O3 + Ta2O5 ⟶ 2 SmTaO4   -2.12 ± 0.2 eV
WF6 + 2 Nd ⟶ W + 2 NdF3   -16.62 ± 0.18 eV
Li2O + U: no products of lower energy found
2 BaS + 2 CuS ⟶ BaS2 + BaCu2S2   -0.23 ± 0.18 eV
HoN + ScN: no products of lower energy found
Y2Te3 + ZrTe2: no products of lower energy found

---

Cs2O + Tc: no products of lower energy found
Ho2Te3 + 2 Ce -> Ho + 2 CeTe + HoTe   -1.68 ± 0.3 eV
CF4 + Au: no products of lower energy found
Nd2S3 + Pr -> 2 NdS + PrS   -2.11 ± 0.2 eV
2 HI + TlI -> H2 + TlI3   -0.07 ± 0.3 eV
2 V2O5 + 2 PbO2 -> O2 + 2 PbV2O6   -0.52 ± 0.4 eV